# Crystal structure (calculated, machine-learned potential, ±3 kJ/mol per atom)

CaNiF4
Space group C2/c (No. 15), 24 atoms in the conventional cell
Cell: a = 11.295 Å, b = 5.231 Å, c = 5.308 Å, β = 112.30 °
Ca ×4 at 0.0000 0.7576 0.7500
Ni ×4 at 0.7500 0.2500 0.5000
F ×8 at 0.1486 0.9543 0.1518
F ×8 at 0.8928 0.4297 0.4951
Volume 72.5 Å³ per formula unit, formation energy -1849 kJ/mol

# Crystal structure (±0.7 kcal/mol per atom)

NaTeF5
Space group Pnma (No. 62), 28 atoms in the conventional cell
Cell: a = 10.124 Å, b = 5.846 Å, c = 7.057 Å
Na ×4 at 0.4969 0.2500 0.3172; neighbours 7 F at 2.24–2.54 Å
Te ×4 at 0.2640 0.2500 0.8479; neighbours 5 F at 1.88–1.99 Å
F ×8 at 0.4002 0.0183 0.8550; neighbours 1 Te at 1.93 Å, 1 Na at 2.24 Å
F ×8 at 0.1357 0.0239 0.9496; neighbours 1 Te at 1.99 Å, 2 Na at 2.29–2.54 Å
F ×4 at 0.8056 0.2500 0.3918; neighbours 1 Te at 1.88 Å, 1 Na at 2.44 Å
Volume 104.4 Å³ per formula unit, formation energy -397 kcal/mol